Crystal structure (computed, from a machine-learned potential, ±3 kJ/mol per atom)

### AsN4S4F5
Space group P2_1/m (No. 11), 28 atoms in the conventional cell
Cell: a = 5.480 Å, b = 10.933 Å, c = 7.650 Å, β = 109.00 °
As ×2 at 0.1322 0.7500 0.6419; neighbours 5 F at 1.72–1.73 Å, 1 N at 1.91 Å
S ×4 at 0.8019 0.8849 0.0947; neighbours 2 N at 1.55–1.58 Å
S ×4 at 0.3357 0.8776 0.3489; neighbours 2 N at 1.59–1.66 Å
N ×4 at 0.9172 0.0734 0.8052; neighbours 2 S at 1.55–1.59 Å
N ×2 at 0.2790 0.2500 0.8772; neighbours 2 S at 1.58 Å
N ×2 at 0.2682 0.7500 0.4417; neighbours 2 S at 1.66 Å, 1 As at 1.91 Å
F ×2 at 0.9845 0.2500 0.1753; neighbours 1 As at 1.72 Å
F ×4 at 0.6481 0.3629 0.2525; neighbours 1 As at 1.73 Å
F ×4 at 0.0877 0.1382 0.4687; neighbours 1 As at 1.73 Å
Volume 216.7 Å³ per formula unit, formation energy −828 kJ/mol